# Crystal structure (computed, ±0.05 eV per atom)

Dy2Fe12Al5
Space group R3m (No. 160), 57 atoms in the conventional cell
Cell: a = 8.565 Å, c = 12.671 Å
Dy ×3 at 0.0000 0.0000 0.3373
Dy ×3 at 0.0000 0.0000 0.6538
Al ×3 at 0.0000 0.0000 0.1010
Al ×3 at 0.0000 0.0000 0.8983
Al ×9 at 0.1637 0.3275 0.4855
Fe ×9 at 0.8346 0.6691 0.1687
Fe ×9 at 0.8289 0.6577 0.5150
Fe ×18 at 0.3769 0.3330 0.3337
Volume 268.3 Å³ per formula unit, formation energy −3.30 eV per formula unit

# Crystal structures (±5 kJ/mol per atom)

GdDyAl4
Space group F-43m (No. 216), 24 atoms in the conventional cell
Cell: a = 7.844 Å
Gd ×4 at 0.0000 0.0000 0.0000; neighbours 12 Al at 3.25 Å, 4 Dy at 3.40 Å
Dy ×4 at 0.7500 0.7500 0.2500; neighbours 12 Al at 3.25 Å, 4 Gd at 3.40 Å
Al ×16 at 0.8751 0.8751 0.6249; neighbours 6 Al at 2.77 Å, 3 Dy at 3.25 Å, 3 Gd at 3.25 Å
Volume 120.7 Å³ per formula unit, formation energy -333 kJ/mol
Same arrangement of atoms: SmYCo4, YbCu4Ag, YbCu4Tl, YbNiCu4

DyAl2Ge2
Space group P-3m1 (No. 164), 5 atoms in the conventional cell
Cell: a = 4.222 Å, c = 6.607 Å
Dy ×1 at 0.0000 0.0000 0.0000; neighbours 6 Ge at 2.97 Å, 6 Al at 3.39 Å, 6 Dy at 4.22 Å
Al ×2 at 0.3333 0.6667 0.6443; neighbours 4 Ge at 2.52–2.57 Å, 3 Dy at 3.39 Å
Ge ×2 at 0.3333 0.6667 0.2560; neighbours 4 Al at 2.52–2.57 Å, 3 Dy at 2.97 Å
Volume 102.0 Å³ per formula unit, formation energy -233 kJ/mol
Same arrangement of atoms: YbAl2Ge2, LuAl2Ge2

DyAlGe
Space group Cmcm (No. 63), 12 atoms in the conventional cell
Cell: a = 4.011 Å, b = 10.366 Å, c = 5.734 Å
Dy ×4 at 0.0000 0.3115 0.2500; neighbours 5 Ge at 2.91–3.07 Å, 6 Al at 3.15–3.53 Å, 6 Dy at 3.72–4.01 Å
Al ×4 at 0.0000 0.0000 0.5000; neighbours 4 Ge at 2.71 Å, 2 Al at 2.87 Å, 6 Dy at 3.15–3.53 Å
Ge ×4 at 0.5000 0.1077 0.2500; neighbours 4 Al at 2.71 Å, 5 Dy at 2.91–3.07 Å
Volume 59.6 Å³ per formula unit, formation energy -212 kJ/mol

DyAlGe2O7
Space group P2_1/c (No. 14), 44 atoms in the conventional cell
Cell: a = 7.110 Å, b = 6.464 Å, c = 12.522 Å, β = 117.88 °
Dy ×4 at 0.2614 0.3519 0.5284; neighbours 9 O at 2.26–2.69 Å
Al ×4 at 0.2903 0.4004 0.2714; neighbours 5 O at 1.78–1.92 Å
Ge ×4 at 0.2858 0.6579 0.0456; neighbours 4 O at 1.70–1.77 Å
Ge ×4 at 0.1966 0.9120 0.2763; neighbours 4 O at 1.73–1.79 Å
O ×4 at 0.0778 0.3811 0.3091; neighbours 1 Ge at 1.74 Å, 1 Al at 1.79 Å, 1 Dy at 2.43 Å
O ×4 at 0.0884 0.8283 0.0236; neighbours 1 Ge at 1.70 Å, 2 Dy at 2.26–2.39 Å
O ×4 at 0.7208 0.6188 0.2794; neighbours 1 Ge at 1.73 Å, 1 Al at 1.92 Å, 1 Dy at 2.36 Å
O ×4 at 0.2465 0.0015 0.4229; neighbours 2 Ge at 1.76–1.79 Å, 1 Dy at 2.60 Å
O ×4 at 0.2942 0.4472 0.1324; neighbours 1 Ge at 1.73 Å, 1 Al at 1.78 Å, 1 Dy at 2.28 Å
O ×4 at 0.4898 0.8426 0.0803; neighbours 1 Ge at 1.77 Å, 1 Al at 1.82 Å, 2 Dy at 2.44–2.69 Å
O ×4 at 0.3448 0.6851 0.3117; neighbours 1 Ge at 1.74 Å, 1 Al at 1.90 Å, 1 Dy at 2.58 Å
Volume 127.2 Å³ per formula unit, formation energy -2991 kJ/mol